Crystal structures (calculated, ±0.03 eV/atom)

### K5Eu2Si4O13F
Space group P2_1/m (No. 11), 50 atoms in the conventional cell
Cell: a = 7.150 Å, b = 5.810 Å, c = 18.068 Å, β = 92.33 °
K ×2; neighbours 2 F at 2.91 Å, 10 O at 2.91–3.40 Å
K ×2; neighbours 1 F at 2.65 Å, 8 O at 2.82–3.02 Å
K ×2; neighbours 9 O at 2.90–3.22 Å
K ×2; neighbours 10 O at 2.76–3.43 Å
K ×2; neighbours 1 F at 2.65 Å, 10 O at 2.73–3.52 Å
Eu ×2; neighbours 5 O at 2.22–2.28 Å, 1 F at 2.47 Å
Eu ×2; neighbours 5 O at 2.23–2.29 Å, 1 F at 2.53 Å
Si ×2; neighbours 4 O at 1.61–1.68 Å
Si ×2; neighbours 4 O at 1.62–1.67 Å
Si ×2; neighbours 4 O at 1.60–1.65 Å
Si ×2; neighbours 4 O at 1.59–1.65 Å
O ×4; neighbours 1 Si at 1.62 Å, 1 Eu at 2.28 Å, 4 K at 2.73–3.43 Å
O ×2; neighbours 2 Si at 1.65–1.67 Å, 3 K at 2.76–3.52 Å
O ×2; neighbours 1 Si at 1.62 Å, 1 Eu at 2.22 Å, 3 K at 2.93–3.04 Å
O ×4; neighbours 1 Si at 1.59 Å, 1 Eu at 2.26 Å, 4 K at 2.92–3.40 Å
O ×4; neighbours 1 Si at 1.60 Å, 1 Eu at 2.28 Å, 4 K at 2.89–3.30 Å
O ×2; neighbours 1 Si at 1.62 Å, 1 Eu at 2.29 Å, 3 K at 2.90–2.92 Å
O ×2; neighbours 2 Si at 1.65 Å, 3 K at 2.91–3.01 Å
O ×4; neighbours 1 Si at 1.61 Å, 1 Eu at 2.23 Å, 4 K at 2.82–3.22 Å
O ×2; neighbours 2 Si at 1.63–1.68 Å, 3 K at 2.92 Å
F ×2; neighbours 2 Eu at 2.47–2.53 Å, 4 K at 2.65–2.91 Å
Volume 375.0 Å³ per formula unit, formation energy -3.041 eV/atom

### MgEuF4
Space group Cmcm (No. 63), 24 atoms in the conventional cell
Cell: a = 4.026 Å, b = 14.453 Å, c = 5.497 Å
Eu ×4; neighbours 8 F at 2.48–2.89 Å
Mg ×4; neighbours 6 F at 1.90–2.02 Å
F ×4; neighbours 2 Mg at 1.90 Å
F ×8; neighbours 1 Mg at 1.96 Å, 3 Eu at 2.48–2.56 Å
F ×4; neighbours 2 Mg at 2.02 Å, 2 Eu at 2.89 Å
Volume 80.0 Å³ per formula unit, formation energy -3.974 eV/atom

### NaEuTiNbO6F
Space group P222_1 (No. 17), 44 atoms in the conventional cell
Cell: a = 7.227 Å, b = 7.230 Å, c = 10.285 Å
Na ×2; neighbours 2 F at 2.18 Å, 6 O at 2.46–2.77 Å
Na ×2; neighbours 2 F at 2.18 Å, 6 O at 2.55–2.69 Å
Eu ×2; neighbours 2 F at 2.26 Å, 6 O at 2.42–2.57 Å
Eu ×2; neighbours 2 F at 2.26 Å, 6 O at 2.43–2.54 Å
Ti ×2; neighbours 6 O at 1.87–2.06 Å
Ti ×2; neighbours 6 O at 1.87–2.05 Å
Nb ×2; neighbours 6 O at 1.89–2.07 Å
Nb ×2; neighbours 6 O at 1.91–2.05 Å
O ×4; neighbours 2 Nb at 1.89–2.05 Å, 2 Na at 2.46–2.55 Å
O ×4; neighbours 1 Ti at 1.87 Å, 1 Nb at 2.07 Å, 1 Eu at 2.42 Å, 1 Na at 2.67 Å
O ×4; neighbours 2 Ti at 1.87–2.06 Å, 2 Eu at 2.54–2.57 Å
O ×4; neighbours 1 Ti at 1.96 Å, 1 Nb at 1.96 Å, 1 Eu at 2.46 Å, 1 Na at 2.69 Å
O ×4; neighbours 1 Ti at 1.96 Å, 1 Nb at 1.97 Å, 1 Eu at 2.45 Å, 1 Na at 2.71 Å
O ×4; neighbours 1 Nb at 1.91 Å, 1 Ti at 2.05 Å, 1 Eu at 2.43 Å, 1 Na at 2.77 Å
F ×4; neighbours 2 Na at 2.18 Å, 2 Eu at 2.26 Å
Volume 134.4 Å³ per formula unit, formation energy -3.179 eV/atom